## Relaxed crystal structures (calculated, ±0.05 eV/atom)

### Mg2IrNi
Space group Fm-3m (No. 225), 16 atoms in the conventional cell
Cell: a = 6.108 Å
Mg ×8 at 0.7500 0.7500 0.2500; neighbours 4 Ir at 2.64 Å, 4 Ni at 2.64 Å, 6 Mg at 3.05 Å
Ni ×4 at 0.5000 0.5000 0.0000; neighbours 8 Mg at 2.64 Å, 6 Ir at 3.05 Å
Ir ×4 at 0.0000 0.0000 0.5000; neighbours 8 Mg at 2.64 Å, 6 Ni at 3.05 Å
Volume 57.0 Å³ per formula unit, formation energy -0.215 eV/atom

### Mg2NiIrO6
Space group P2_1/c (No. 14), 20 atoms in the conventional cell
Cell: a = 4.954 Å, b = 5.187 Å, c = 8.877 Å, β = 122.87 °
Mg ×4 at 0.2211 0.9330 0.2419; neighbours 7 O at 2.02–2.56 Å
Ni ×2 at 0.0000 0.5000 0.0000; neighbours 6 O at 1.90–2.08 Å
Ir ×2 at 0.5000 0.5000 0.5000; neighbours 6 O at 1.93–1.96 Å
O ×4 at 0.6040 0.4310 0.7432; neighbours 1 Ir at 1.96 Å, 2 Mg at 2.02–2.05 Å, 1 Ni at 2.08 Å
O ×4 at 0.8832 0.1900 0.0653; neighbours 1 Ni at 1.90 Å, 1 Ir at 1.93 Å, 3 Mg at 2.05–2.56 Å
O ×4 at 0.2307 0.1912 0.4184; neighbours 1 Ni at 1.93 Å, 1 Ir at 1.95 Å, 2 Mg at 2.04–2.27 Å
Volume 95.8 Å³ per formula unit, formation energy -1.680 eV/atom

### Sr2MgNiIrO6
Space group P1 (No. 1), 11 atoms in the conventional cell
Cell: a = 5.390 Å, b = 5.628 Å, c = 5.646 Å, α = 63.85 °, β = 81.41 °, γ = 62.62 °
Sr ×1 at 0.8365 0.7472 0.6925; neighbours 9 O at 2.45–3.37 Å
Sr ×1 at 0.0913 0.2809 0.3222; neighbours 8 O at 2.43–2.92 Å
Mg ×1 at 0.6713 0.0969 0.0721; neighbours 5 O at 1.93–2.22 Å
Ni ×1 at 0.2637 0.9424 0.9366; neighbours 5 O at 1.93–2.25 Å
Ir ×1 at 0.4633 0.5169 0.5060; neighbours 6 O at 1.98–2.10 Å
O ×1 at 0.5671 0.2385 0.3445; neighbours 1 Mg at 1.93 Å, 1 Ir at 1.98 Å, 3 Sr at 2.45–2.92 Å
O ×1 at 0.3595 0.7947 0.6685; neighbours 1 Ni at 1.93 Å, 1 Ir at 1.98 Å, 3 Sr at 2.43–2.93 Å
O ×1 at 0.8318 0.2427 0.7340; neighbours 1 Mg at 1.96 Å, 1 Ir at 2.04 Å, 1 Ni at 2.25 Å, 3 Sr at 2.50–2.89 Å
O ×1 at 0.0965 0.8038 0.2766; neighbours 1 Ni at 1.98 Å, 1 Ir at 2.04 Å, 1 Mg at 2.22 Å, 3 Sr at 2.52–2.85 Å
O ×1 at 0.6292 0.7309 0.1672; neighbours 1 Mg at 2.00 Å, 1 Ni at 2.06 Å, 1 Ir at 2.09 Å, 3 Sr at 2.51–3.37 Å
O ×1 at 0.2968 0.3075 0.8511; neighbours 1 Ni at 1.98 Å, 1 Mg at 2.07 Å, 1 Ir at 2.10 Å, 2 Sr at 2.48–2.69 Å
Volume 136.2 Å³ per formula unit, formation energy -2.060 eV/atom

### MgIrO3
Space group P4mm (No. 99), 5 atoms in the conventional cell
Cell: a = 3.998 Å, c = 3.821 Å
Mg ×1 at 0.5000 0.5000 0.7455; neighbours 4 O at 2.07 Å
Ir ×1 at 0.0000 0.0000 0.5200; neighbours 6 O at 1.89–2.02 Å
O ×1 at 0.0000 0.0000 0.0251; neighbours 2 Ir at 1.89–1.93 Å
O ×2 at 0.0000 0.5000 0.6048; neighbours 2 Ir at 2.02 Å, 2 Mg at 2.07 Å
Volume 61.1 Å³ per formula unit, formation energy -1.192 eV/atom

### Mg2TiIrO6
Space group P2_1/c (No. 14), 20 atoms in the conventional cell
Cell: a = 5.082 Å, b = 5.253 Å, c = 9.004 Å, β = 124.31 °
Mg ×4 at 0.7508 0.9477 0.7547; neighbours 6 O at 2.02–2.54 Å
Ti ×2 at 0.5000 0.5000 0.5000; neighbours 6 O at 1.94–1.98 Å
Ir ×2 at 0.0000 0.5000 0.0000; neighbours 6 O at 1.97–2.02 Å
O ×4 at 0.1266 0.4293 0.2533; neighbours 1 Ti at 1.98 Å, 2 Mg at 2.02–2.09 Å, 1 Ir at 2.02 Å
O ×4 at 0.3970 0.1888 0.5722; neighbours 1 Ti at 1.94 Å, 1 Ir at 2.00 Å, 2 Mg at 2.05–2.48 Å
O ×4 at 0.7618 0.1789 0.9404; neighbours 1 Ti at 1.94 Å, 1 Ir at 1.97 Å, 2 Mg at 2.04–2.54 Å
Volume 99.3 Å³ per formula unit, formation energy -2.391 eV/atom

### Mg2IrVO6
Space group P2_1/c (No. 14), 20 atoms in the conventional cell
Cell: a = 5.028 Å, b = 5.211 Å, c = 8.904 Å, β = 124.22 °
Mg ×4 at 0.2448 0.9405 0.2531; neighbours 7 O at 2.00–2.55 Å
V ×2 at 0.0000 0.5000 0.0000; neighbours 6 O at 1.86–1.94 Å
Ir ×2 at 0.5000 0.5000 0.5000; neighbours 6 O at 1.99–2.03 Å
O ×4 at 0.6254 0.4347 0.7568; neighbours 1 V at 1.94 Å, 2 Mg at 2.00–2.08 Å, 1 Ir at 2.03 Å
O ×4 at 0.9020 0.1943 0.0715; neighbours 1 V at 1.88 Å, 1 Ir at 2.02 Å, 2 Mg at 2.05–2.43 Å
O ×4 at 0.2495 0.1756 0.4387; neighbours 1 V at 1.86 Å, 1 Ir at 1.99 Å, 3 Mg at 2.05–2.55 Å
Volume 96.5 Å³ per formula unit, formation energy -2.184 eV/atom